Relaxed crystal structures (computed, ±0.7 kcal/mol per atom)

### AgMgCoO2
Space group P1 (No. 1), 5 atoms in the conventional cell
Cell: a = 3.160 Å, b = 3.161 Å, c = 8.270 Å, α = 79.84 °, β = 79.42 °, γ = 60.03 °
Mg ×1 at 0.3985 0.4668 0.7500
Co ×1 at 0.1738 0.2307 0.4229
Ag ×1 at 0.9612 0.9874 0.0663
O ×1 at 0.8652 0.9191 0.3485
O ×1 at 0.0908 0.1565 0.6728
Volume 70.0 Å³ per formula unit, formation energy −151 kcal/mol

### Ag2MgCo2O6
Space group R-3 (No. 148), 33 atoms in the conventional cell
Cell: a = 4.939 Å, c = 17.085 Å
Mg ×3 at 0.3333 0.6667 0.1667
Co ×6 at 0.0000 0.0000 0.1632
Ag ×6 at 0.3333 0.6667 0.0025
O ×18 at 0.9732 0.6606 0.1074
Volume 120.3 Å³ per formula unit, formation energy −276 kcal/mol

### AgCoN3O9
Space group P2_1/c (No. 14), 56 atoms in the conventional cell
Cell: a = 7.438 Å, b = 7.289 Å, c = 14.296 Å, β = 117.69 °
Co ×4 at 0.4990 0.8934 0.8206
Ag ×4 at 0.1944 0.4936 0.9276
N ×4 at 0.8706 0.2936 0.7479
N ×4 at 0.4974 0.2670 0.3665
N ×4 at 0.1276 0.3105 0.5694
O ×4 at 0.4946 0.1826 0.7794
O ×4 at 0.1795 0.5873 0.2041
O ×4 at 0.7286 0.7458 0.9469
O ×4 at 0.0442 0.2403 0.7805
O ×4 at 0.4977 0.6044 0.1116
O ×4 at 0.8178 0.9283 0.8587
O ×4 at 0.2750 0.7340 0.8377
O ×4 at 0.4948 0.3944 0.4236
O ×4 at 0.9527 0.2408 0.0175
Volume 171.6 Å³ per formula unit, formation energy −136 kcal/mol

### Na3AgCo6P8O28
Space group P1 (No. 1), 46 atoms in the conventional cell
Cell: a = 5.295 Å, b = 6.361 Å, c = 16.129 Å, α = 80.88 °, β = 81.81 °, γ = 72.67 °
Na ×1 at 0.3844 0.7200 0.1401
Na ×1 at 0.9207 0.7396 0.0202
Na ×1 at 0.0804 0.2608 0.9793
Co ×1 at 0.2003 0.2822 0.5887
Co ×1 at 0.8002 0.7188 0.4117
Co ×1 at 0.0358 0.6345 0.8069
Co ×1 at 0.9621 0.3657 0.1933
Co ×1 at 0.7702 0.0383 0.6613
Co ×1 at 0.2312 0.9619 0.3389
Ag ×1 at 0.6066 0.2725 0.8603
P ×1 at 0.4344 0.7512 0.9208
P ×1 at 0.5667 0.2495 0.0804
P ×1 at 0.2948 0.7832 0.5416
P ×1 at 0.7060 0.2175 0.4582
P ×1 at 0.6436 0.5726 0.6774
P ×1 at 0.3552 0.4279 0.3225
P ×1 at 0.1923 0.0966 0.7831
P ×1 at 0.8097 0.9025 0.2164
O ×1 at 0.4099 0.9462 0.8422
O ×1 at 0.5888 0.0533 0.1585
O ×1 at 0.1197 0.9870 0.5812
O ×1 at 0.8812 0.0138 0.4186
O ×1 at 0.4097 0.8443 0.4520
O ×1 at 0.5906 0.1566 0.5478
O ×1 at 0.7316 0.6433 0.9136
O ×1 at 0.2698 0.3582 0.0864
O ×1 at 0.8295 0.3471 0.6584
O ×1 at 0.1702 0.6536 0.3416
O ×1 at 0.3197 0.8600 0.9995
O ×1 at 0.6874 0.1355 0.0029
O ×1 at 0.5598 0.7000 0.5882
O ×1 at 0.4417 0.3005 0.4113
O ×1 at 0.3592 0.1383 0.7011
O ×1 at 0.6437 0.8611 0.2987
O ×1 at 0.2694 0.6034 0.9053
O ×1 at 0.7264 0.4009 0.0957
O ×1 at 0.0599 0.3001 0.8281
O ×1 at 0.9409 0.6999 0.1711
O ×1 at 0.4033 0.5517 0.7352
O ×1 at 0.5910 0.4508 0.2630
O ×1 at 0.7971 0.7115 0.7066
O ×1 at 0.2000 0.2890 0.2940
O ×1 at 0.1619 0.6022 0.5496
O ×1 at 0.8386 0.3987 0.4503
O ×1 at 0.9909 0.9730 0.7763
O ×1 at 0.0134 0.0248 0.2220
Volume 509.4 Å³ per formula unit, formation energy −2340 kcal/mol

### AgCoO2
Space group R-3m (No. 166), 12 atoms in the conventional cell
Cell: a = 2.858 Å, c = 18.245 Å
Co ×3 at 0.6667 0.3333 0.8333
Ag ×3 at 0.3333 0.6667 0.6667
O ×6 at 0.3333 0.6667 0.7810
Volume 43.0 Å³ per formula unit, formation energy −89 kcal/mol
Same arrangement of atoms: CoPtO2

### AgCoO3
Space group P-1 (No. 2), 10 atoms in the conventional cell
Cell: a = 4.848 Å, b = 4.981 Å, c = 5.350 Å, α = 68.44 °, β = 87.50 °, γ = 62.61 °
Co ×2 at 0.8372 0.3183 0.5167
Ag ×2 at 0.6574 0.7212 0.9442
O ×2 at 0.5387 0.5118 0.7202
O ×2 at 0.8127 0.7293 0.3076
O ×2 at 0.0599 0.1171 0.2858
Volume 52.7 Å³ per formula unit, formation energy −64 kcal/mol

### AgCoPO4
Space group P-1 (No. 2), 28 atoms in the conventional cell
Cell: a = 5.543 Å, b = 6.541 Å, c = 9.468 Å, α = 74.15 °, β = 80.13 °, γ = 77.92 °
Co ×2 at 0.2153 0.8307 0.4312
Co ×2 at 0.3273 0.9404 0.7877
Ag ×2 at 0.6790 0.3746 0.8816
Ag ×2 at 0.1714 0.4789 0.7532
P ×2 at 0.6808 0.7143 0.5357
P ×2 at 0.8164 0.8552 0.9061
O ×2 at 0.8714 0.8393 0.5586
O ×2 at 0.6443 0.7769 0.3685
O ×2 at 0.7630 0.4738 0.5915
O ×2 at 0.4174 0.7885 0.6107
O ×2 at 0.7991 0.0748 0.7910
O ×2 at 0.7633 0.8820 0.0634
O ×2 at 0.0844 0.7303 0.8815
O ×2 at 0.6244 0.7318 0.8805
Volume 80.1 Å³ per formula unit, formation energy −288 kcal/mol

### AgCoP3O9
Space group Pcca (No. 54), 112 atoms in the conventional cell
Cell: a = 13.903 Å, b = 10.736 Å, c = 9.933 Å
Co ×4 at 0.7500 0.0000 0.4697
Co ×4 at 0.0000 0.5000 0.0000
Ag ×8 at 0.6232 0.7484 0.0207
P ×8 at 0.8992 0.9707 0.2144
P ×8 at 0.8510 0.5462 0.2379
P ×8 at 0.8736 0.7513 0.0488
O ×8 at 0.8497 0.9310 0.3389
O ×8 at 0.4448 0.6753 0.0262
O ×4 at 0.0000 0.0323 0.2500
O ×8 at 0.6083 0.5443 0.1398
O ×8 at 0.9343 0.8489 0.1353
O ×8 at 0.9092 0.5829 0.3569
O ×8 at 0.6512 0.9437 0.1200
O ×8 at 0.8194 0.6699 0.1598
O ×4 at 0.7500 0.5000 0.2935
O ×8 at 0.7027 0.8174 0.4729
Volume 185.3 Å³ per formula unit, formation energy −681 kcal/mol